Relaxed crystal structure (calculated, machine-learned potential, ±0.7 kcal/mol per atom)

### Nd2Ti3Cl2O8
Space group Pbcn (No. 60), 60 atoms in the conventional cell
Cell: a = 14.633 Å, b = 11.471 Å, c = 5.006 Å
Nd ×8 at 0.6608 0.3638 0.5223; neighbours 5 O at 2.32–2.60 Å, 4 Cl at 2.80–3.47 Å
Ti ×4 at 0.5000 0.0917 0.2500; neighbours 6 O at 1.82–2.14 Å
Ti ×8 at 0.1639 0.4224 0.3722; neighbours 6 O at 1.78–2.12 Å
Cl ×8 at 0.5749 0.6042 0.5157; neighbours 4 Nd at 2.80–3.47 Å
O ×8 at 0.4227 0.0447 0.5643; neighbours 4 Ti at 2.01–2.14 Å
O ×8 at 0.0815 0.6839 0.0745; neighbours 2 Ti at 1.82–1.99 Å, 1 Nd at 2.42 Å
O ×8 at 0.7604 0.4691 0.8251; neighbours 2 Ti at 1.94 Å, 2 Nd at 2.43–2.60 Å
O ×8 at 0.2776 0.7974 0.2513; neighbours 1 Ti at 1.78 Å, 2 Nd at 2.32–2.35 Å
Volume 210.1 Å³ per formula unit, formation energy -1165 kcal/mol

Relaxed crystal structures (±0.05 eV/atom)

### CsTiH24S2O20
Space group P-1 (No. 2), 192 atoms in the conventional cell
Cell: a = 12.308 Å, b = 12.361 Å, c = 12.414 Å, α = 90.06 °, β = 90.12 °, γ = 90.04 °
Cs: neighbours 12 O at 3.27–3.54 Å
Ti: neighbours 6 O at 2.02–2.04 Å
H: neighbours 1 O at 0.97–1.00 Å
S: neighbours 4 O at 1.47 Å
O: neighbours 0 to 1 S at 1.47 Å, 0 to 1 Cs at 3.27–3.54 Å, 0 to 2 H at 0.97–1.00 Å, 0 to 1 Ti at 2.02–2.04 Å
Volume 472.1 Å³ per formula unit, formation energy -1.372 eV/atom

### W3O8
Space group Cm (No. 8), 44 atoms in the conventional cell
Cell: a = 10.674 Å, b = 5.746 Å, c = 8.980 Å, β = 90.01 °
W ×4 at 0.0718 0.2715 0.2247
W ×2 at 0.1637 0.0000 0.7128
W ×4 at 0.4031 0.7288 0.7738
W ×2 at 0.3326 0.5000 0.2945
O ×2 at 0.1475 0.0000 0.1347
O ×4 at 0.0776 0.2354 0.6399
O ×4 at 0.4208 0.7268 0.1419
O ×2 at 0.3611 0.5000 0.6231
O ×2 at 0.4805 0.0000 0.8656
O ×4 at 0.2444 0.7376 0.3623
O ×4 at 0.2544 0.2315 0.8594
O ×2 at 0.0013 0.0000 0.3650
O ×2 at 0.0196 0.0000 0.8690
O ×2 at 0.1898 0.5000 0.1333
O ×2 at 0.0301 0.5000 0.3733
O ×2 at 0.3303 0.0000 0.6348
Volume 137.7 Å³ per formula unit, formation energy -1.829 eV/atom

### MgCe
Space group Pm-3m (No. 221), 2 atoms in the conventional cell
Cell: a = 3.886 Å
Ce ×1 at 0.5000 0.5000 0.5000
Mg ×1 at 0.0000 0.0000 0.0000
Volume 58.7 Å³ per formula unit, formation energy -0.108 eV/atom
Same arrangement of atoms: YTl, TbPt, USb, HoTl

### BeZrB
Space group P-6m2 (No. 187), 3 atoms in the conventional cell
Cell: a = 3.398 Å, c = 3.475 Å
Zr ×1 at 0.6667 0.3333 0.5000
Be ×1 at 0.0000 0.0000 0.0000
B ×1 at 0.3333 0.6667 0.0000
Volume 34.8 Å³ per formula unit, formation energy -0.641 eV/atom
Same arrangement of atoms: SrPtSb, SrCuGe, CaPtP, SrMgSi

### Na5Ni2C2P2O14
Space group P1 (No. 1), 50 atoms in the conventional cell
Cell: a = 8.200 Å, b = 8.245 Å, c = 10.031 Å, α = 107.72 °, β = 107.21 °, γ = 104.09 °
Na ×1 at 0.0223 0.5160 0.2641
Na ×1 at 0.2624 0.2690 0.2631
Na ×1 at 0.2582 0.2296 0.7293
Na ×1 at 0.2186 0.9473 0.9195
Na ×1 at 0.6938 0.4391 0.9185
Na ×1 at 0.7856 0.0608 0.0808
Na ×1 at 0.7408 0.7454 0.2596
Na ×1 at 0.4975 0.9921 0.2633
Na ×1 at 0.7480 0.7380 0.7340
Na ×1 at 0.9872 0.4963 0.7349
Ni ×1 at 0.1873 0.9408 0.3503
Ni ×1 at 0.3184 0.5717 0.6568
Ni ×1 at 0.6907 0.4384 0.3506
Ni ×1 at 0.8057 0.0600 0.6568
P ×1 at 0.0644 0.8087 0.5823
P ×1 at 0.5630 0.3186 0.5843
P ×1 at 0.4450 0.6972 0.4244
P ×1 at 0.9394 0.1874 0.4237
C ×1 at 0.0188 0.7696 0.0650
C ×1 at 0.4835 0.7341 0.9291
C ×1 at 0.5203 0.2725 0.0682
C ×1 at 0.9754 0.2225 0.9214
O ×1 at 0.0516 0.3003 0.0626
O ×1 at 0.0115 0.0753 0.3191
O ×1 at 0.4141 0.1717 0.4342
O ×1 at 0.3133 0.5642 0.4657
O ×1 at 0.1913 0.9464 0.5507
O ×1 at 0.0912 0.3362 0.5720
O ×1 at 0.1704 0.7217 0.6794
O ×1 at 0.4802 0.4294 0.6841
O ×1 at 0.6735 0.2441 0.6861
O ×1 at 0.0239 0.2686 0.8226
O ×1 at 0.5478 0.7946 0.8453
O ×1 at 0.3326 0.5874 0.8517
O ×1 at 0.8257 0.0770 0.8529
O ×1 at 0.4348 0.1987 0.9254
O ×1 at 0.5539 0.8072 0.0723
O ×1 at 0.1631 0.9164 0.1271
O ×1 at 0.6729 0.4129 0.1337
O ×1 at 0.4643 0.2094 0.1567
O ×1 at 0.9600 0.7121 0.1540
O ×1 at 0.3313 0.7740 0.3294
O ×1 at 0.5202 0.5816 0.3271
O ×1 at 0.8268 0.2630 0.3246
O ×1 at 0.9171 0.6611 0.4312
O ×1 at 0.8077 0.0555 0.4643
O ×1 at 0.6975 0.4542 0.5541
O ×1 at 0.5959 0.8447 0.5755
O ×1 at 0.9830 0.9086 0.6873
O ×1 at 0.9351 0.6857 0.9203
Volume 287.1 Å³ per formula unit, formation energy -2.035 eV/atom

### SrCu2Se2Cl2O6
Space group P2_1 (No. 4), 26 atoms in the conventional cell
Cell: a = 7.138 Å, b = 7.158 Å, c = 8.017 Å, β = 95.96 °
Sr ×2 at 0.1258 0.0273 0.0705
Cu ×2 at 0.6368 0.0324 0.9020
Cu ×2 at 0.3025 0.0150 0.5888
Se ×2 at 0.1266 0.6786 0.3819
Se ×2 at 0.3560 0.3876 0.7859
Cl ×2 at 0.1234 0.7791 0.7825
Cl ×2 at 0.4420 0.3132 0.3717
O ×2 at 0.4405 0.1648 0.7651
O ×2 at 0.1400 0.6495 0.1701
O ×2 at 0.2090 0.3627 0.9430
O ×2 at 0.8933 0.7031 0.3873
O ×2 at 0.1894 0.9089 0.3830
O ×2 at 0.4683 0.9713 0.0740
Volume 203.7 Å³ per formula unit, formation energy -1.391 eV/atom

### Mg2PdAg
Space group Fm-3m (No. 225), 16 atoms in the conventional cell
Cell: a = 6.419 Å
Mg ×8 at 0.2500 0.7500 0.7500
Ag ×4 at 0.5000 0.5000 0.0000
Pd ×4 at 0.5000 0.5000 0.5000
Volume 66.1 Å³ per formula unit, formation energy -0.461 eV/atom
Same arrangement of atoms: RbK2As, CrNi2Al, HfTaMn2, NaAuCd2

### MgSi2
Space group P2/m (No. 10), 12 atoms in the conventional cell
Cell: a = 6.692 Å, b = 3.708 Å, c = 9.723 Å, β = 103.20 °
Mg ×2 at 0.1673 0.5000 0.3261
Mg ×2 at 0.6181 0.0000 0.8834
Si ×2 at 0.3941 0.5000 0.6866
Si ×2 at 0.6598 0.0000 0.4641
Si ×2 at 0.7621 0.5000 0.1199
Si ×2 at 0.0197 0.0000 0.8806
Volume 58.7 Å³ per formula unit, formation energy 0.133 eV/atom